## Relaxed crystal structures (calculated, ±0.03 eV per atom)

SrNdAlO4
Space group I4mm (No. 107), 14 atoms in the conventional cell
Cell: a = 3.715 Å, c = 12.286 Å
Sr ×2 at 0.5000 0.5000 0.8568; neighbours 9 O at 2.41–2.64 Å
Nd ×2 at 0.0000 0.0000 0.6407; neighbours 9 O at 2.37–2.64 Å
Al ×2 at 0.0000 0.0000 0.9963; neighbours 6 O at 1.86–2.02 Å
O ×2 at 0.5000 0.5000 0.6609; neighbours 1 Al at 2.02 Å, 1 Sr at 2.41 Å, 4 Nd at 2.64 Å
O ×2 at 0.0000 0.0000 0.8337; neighbours 1 Al at 2.00 Å, 1 Nd at 2.37 Å, 4 Sr at 2.64 Å
O ×4 at 0.0000 0.5000 0.5058; neighbours 2 Al at 1.86 Å, 2 Nd at 2.49 Å, 2 Sr at 2.61 Å
Volume 84.8 Å³ per formula unit, formation energy -24.88 eV per formula unit
Same arrangement of atoms: SrNiGdO4, SrPrAlO4, SrNdGaO4, CaGdAlO4

YbEu2TaO6
Space group Fm-3m (No. 225), 40 atoms in the conventional cell
Cell: a = 8.244 Å
Yb ×4 at 0.0000 0.0000 0.5000; neighbours 6 O at 2.15 Å
Eu ×8 at 0.7500 0.2500 0.7500; neighbours 12 O at 2.92 Å
Ta ×4 at 0.0000 0.0000 0.0000; neighbours 6 O at 1.97 Å
O ×24 at 0.7389 0.0000 0.5000; neighbours 1 Ta at 1.97 Å, 1 Yb at 2.15 Å, 4 Eu at 2.92 Å
Volume 140.1 Å³ per formula unit, formation energy -34.04 eV per formula unit
Same arrangement of atoms: Cs2CuPrCl6, Rb2LiSbF6, Cs2HgGaBr6, K2LiCrF6

Ba2YMn2F11
Space group P3_2 (No. 145), 48 atoms in the conventional cell
Cell: a = 7.829 Å, c = 13.341 Å
Ba ×3 at 0.8793 0.8306 0.6632; neighbours 10 F at 2.59–3.03 Å
Ba ×3 at 0.5145 0.2009 0.8002; neighbours 10 F at 2.61–3.17 Å
Y ×3 at 0.4443 0.6773 0.8914; neighbours 7 F at 2.15–2.37 Å
Mn ×3 at 0.9345 0.6663 0.8965; neighbours 6 F at 2.02–2.41 Å
Mn ×3 at 0.0671 0.3794 0.7202; neighbours 6 F at 2.04–2.29 Å
F ×3 at 0.0126 0.7755 0.0417; neighbours 2 Mn at 2.04–2.08 Å, 2 Ba at 2.72–3.03 Å
F ×3 at 0.7843 0.3870 0.9494; neighbours 1 Mn at 2.02 Å, 3 Ba at 2.73–3.03 Å
F ×3 at 0.4220 0.0487 0.4817; neighbours 1 Y at 2.19 Å, 1 Mn at 2.41 Å, 2 Ba at 2.63–2.83 Å
F ×3 at 0.9385 0.0044 0.1791; neighbours 1 Mn at 2.02 Å, 2 Ba at 2.59–2.61 Å
F ×3 at 0.3235 0.3419 0.1955; neighbours 1 Y at 2.15 Å, 2 Ba at 2.61–2.68 Å
F ×3 at 0.6051 0.0531 0.0892; neighbours 2 Mn at 2.05–2.10 Å, 2 Ba at 2.78–3.17 Å
F ×3 at 0.6692 0.7157 0.9963; neighbours 1 Y at 2.15 Å, 2 Ba at 2.62–2.82 Å
F ×3 at 0.3498 0.1934 0.9965; neighbours 1 Mn at 2.06 Å, 3 Ba at 2.88–3.08 Å
F ×3 at 0.2725 0.8317 0.8985; neighbours 2 Mn at 2.18–2.29 Å, 1 Y at 2.21 Å, 1 Ba at 2.86 Å
F ×3 at 0.3303 0.6910 0.3870; neighbours 1 Mn at 2.29 Å, 2 Y at 2.36 Å
F ×3 at 0.1607 0.4067 0.8716; neighbours 1 Mn at 2.12 Å, 1 Y at 2.19 Å, 1 Ba at 2.61 Å
Volume 236.1 Å³ per formula unit, formation energy -60.26 eV per formula unit
Same arrangement of atoms: Ba2YV2F11, Ba2YFe2F11